## Relaxed crystal structures (calculated, machine-learned potential, ±0.05 eV per atom)

SrCaV2O6
Space group Pmc2_1 (No. 26), 20 atoms in the conventional cell
Cell: a = 7.566 Å, b = 5.376 Å, c = 5.361 Å
Sr ×2 at 0.0000 0.2503 0.9973; neighbours 12 O at 2.54–2.85 Å
Ca ×2 at 0.5000 0.2483 0.0047; neighbours 12 O at 2.48–2.89 Å
V ×4 at 0.2537 0.7481 0.9999; neighbours 6 O at 1.87–1.93 Å
O ×2 at 0.0000 0.7783 0.0002; neighbours 2 V at 1.93 Å, 4 Sr at 2.54–2.84 Å
O ×2 at 0.5000 0.7103 0.9985; neighbours 2 V at 1.87 Å, 4 Ca at 2.48–2.89 Å
O ×4 at 0.7616 0.4941 0.2439; neighbours 2 V at 1.89 Å, 2 Sr at 2.59–2.64 Å, 2 Ca at 2.70–2.79 Å
O ×4 at 0.2733 0.0060 0.7559; neighbours 2 V at 1.91 Å, 2 Ca at 2.53–2.57 Å, 2 Sr at 2.77–2.85 Å
Volume 109.0 Å³ per formula unit, formation energy -29.71 eV per formula unit

Ba9Au2O12
Space group Pnma (No. 62), 92 atoms in the conventional cell
Cell: a = 7.105 Å, b = 17.082 Å, c = 14.062 Å
Ba ×8 at 0.1843 0.9427 0.3222; neighbours 7 O at 2.67–2.86 Å
Ba ×4 at 0.1630 0.2500 0.6802; neighbours 6 O at 2.64–2.86 Å
Ba ×4 at 0.1774 0.2500 0.9360; neighbours 7 O at 2.33–3.16 Å
Ba ×8 at 0.3328 0.0803 0.5515; neighbours 7 O at 2.50–3.32 Å
Ba ×4 at 0.8930 0.7500 0.6012; neighbours 7 O at 2.47–2.81 Å
Ba ×8 at 0.4675 0.8595 0.6869; neighbours 8 O at 2.71–3.13 Å
Au ×8 at 0.0789 0.9164 0.5643; neighbours 4 O at 1.99–2.04 Å
O ×8 at 0.9980 0.1524 0.5479; neighbours 1 Au at 2.04 Å, 5 Ba at 2.68–2.83 Å
O ×4 at 0.2971 0.2500 0.2257; neighbours 6 Ba at 2.71–2.81 Å
O ×8 at 0.3373 0.0205 0.1770; neighbours 1 Au at 2.01 Å, 5 Ba at 2.67–3.13 Å
O ×8 at 0.1788 0.0943 0.3767; neighbours 1 Au at 2.02 Å, 5 Ba at 2.70–2.97 Å
O ×8 at 0.9915 0.3454 0.7995; neighbours 6 Ba at 2.64–2.86 Å
O ×8 at 0.6643 0.0751 0.4913; neighbours 1 Au at 1.99 Å, 5 Ba at 2.50–3.16 Å
O ×4 at 0.4397 0.2500 0.4499; neighbours 6 Ba at 2.33–3.32 Å
Volume 426.6 Å³ per formula unit, formation energy -55.78 eV per formula unit

MgWO4
Space group P2/c (No. 13), 12 atoms in the conventional cell
Cell: a = 5.424 Å, b = 5.456 Å, c = 5.429 Å, β = 116.36 °
Mg ×2 at 0.0000 0.3621 0.2500; neighbours 6 O at 2.03–2.10 Å
W ×2 at 0.5000 0.8448 0.2500; neighbours 6 O at 1.80–2.00 Å
O ×4 at 0.2243 0.3677 0.6810; neighbours 1 W at 1.80 Å, 2 Mg at 2.05–2.10 Å
O ×4 at 0.6921 0.8869 0.6521; neighbours 2 W at 1.97–2.00 Å, 1 Mg at 2.03 Å
Volume 72.0 Å³ per formula unit, formation energy -15.42 eV per formula unit

PmY3
Space group I4/mmm (No. 139), 8 atoms in the conventional cell
Cell: a = 5.081 Å, c = 10.123 Å
Pm ×2 at 0.0000 0.0000 0.0000; neighbours 12 Y at 3.59 Å
Y ×4 at 0.0000 0.5000 0.2500; neighbours 4 Pm at 3.59 Å, 8 Y at 3.59 Å
Y ×2 at 0.0000 0.0000 0.5000; neighbours 8 Y at 3.59 Å, 4 Pm at 3.59 Å
Volume 130.7 Å³ per formula unit, formation energy 0.22 eV per formula unit

Sr2MgTi2O6
Space group P1 (No. 1), 11 atoms in the conventional cell
Cell: a = 5.410 Å, b = 5.631 Å, c = 6.089 Å, α = 113.59 °, β = 113.62 °, γ = 90.78 °
Sr ×1 at 0.3081 0.8838 0.6980; neighbours 6 O at 2.41–2.66 Å
Sr ×1 at 0.6566 0.2523 0.4546; neighbours 7 O at 2.49–2.90 Å
Mg ×1 at 0.0213 0.5261 0.0569; neighbours 5 O at 1.96–2.16 Å
Ti ×1 at 0.5407 0.5237 0.0361; neighbours 5 O at 1.81–2.16 Å
Ti ×1 at 0.0028 0.0393 0.0879; neighbours 5 O at 1.82–2.10 Å
O ×1 at 0.8538 0.6294 0.3431; neighbours 1 Ti at 1.81 Å, 1 Mg at 2.16 Å, 2 Sr at 2.44–2.79 Å
O ×1 at 0.7128 0.6848 0.8648; neighbours 1 Mg at 2.06 Å, 2 Ti at 2.07 Å, 2 Sr at 2.51–2.60 Å
O ×1 at 0.2796 0.2866 0.0714; neighbours 1 Mg at 1.96 Å, 2 Ti at 2.06–2.09 Å, 2 Sr at 2.49–2.55 Å
O ×1 at 0.1213 0.1858 0.4488; neighbours 1 Ti at 1.82 Å, 3 Sr at 2.56–2.90 Å
O ×1 at 0.7199 0.2010 0.8663; neighbours 1 Mg at 2.01 Å, 2 Ti at 2.09–2.16 Å, 2 Sr at 2.41–2.53 Å
O ×1 at 0.2830 0.7871 0.0721; neighbours 1 Mg at 1.98 Å, 2 Ti at 2.06–2.10 Å, 2 Sr at 2.60–2.75 Å
Volume 152.4 Å³ per formula unit, formation energy -32.28 eV per formula unit

ZnRuH13N5Cl4O2
Space group Cmc2_1 (No. 36), 104 atoms in the conventional cell
Cell: a = 7.831 Å, b = 16.246 Å, c = 9.247 Å
Zn ×4 at 0.5000 0.3833 0.9236; neighbours 4 Cl at 2.26–2.30 Å
H ×4 at 0.0000 0.4642 0.8988; neighbours 1 O at 0.97 Å
H ×8 at 0.7940 0.0806 0.6789; neighbours 1 N at 1.02 Å
H ×8 at 0.2310 0.4960 0.7586; neighbours 1 N at 1.02 Å
H ×8 at 0.6474 0.0212 0.6019; neighbours 1 N at 1.03 Å
H ×8 at 0.7493 0.2103 0.8955; neighbours 1 N at 1.02 Å
H ×8 at 0.6503 0.1799 0.0411; neighbours 1 N at 1.02 Å
H ×8 at 0.7849 0.1174 0.9613; neighbours 1 N at 1.02 Å
Ru ×4 at 0.5000 0.1091 0.8109; neighbours 5 N at 1.75–2.11 Å, 1 O at 1.98 Å
N ×4 at 0.5000 0.1886 0.6835; neighbours 1 O at 1.15 Å, 1 Ru at 1.75 Å
N ×8 at 0.6897 0.0447 0.6985; neighbours 3 H at 1.02 Å, 1 Ru at 2.09 Å
N ×8 at 0.6926 0.1605 0.9426; neighbours 3 H at 1.02 Å, 1 Ru at 2.11 Å
Cl ×8 at 0.2506 0.3515 0.8151; neighbours 1 Zn at 2.26 Å
Cl ×4 at 0.0000 0.0211 0.9699; neighbours 1 Zn at 2.28 Å
Cl ×4 at 0.5000 0.3155 0.1417; neighbours 1 Zn at 2.30 Å
O ×4 at 0.5000 0.2359 0.5918; neighbours 1 N at 1.15 Å
O ×4 at 0.5000 0.0164 0.9492; neighbours 1 H at 0.97 Å, 1 Ru at 1.98 Å
Volume 294.1 Å³ per formula unit, formation energy -17.39 eV per formula unit

* * *

## Relaxed crystal structure (±3 kJ/mol per atom)

### La16Mn15O48
Space group P-1 (No. 2), 79 atoms in the conventional cell
Cell: a = 7.806 Å, b = 7.887 Å, c = 15.383 Å, α = 89.69 °, β = 89.77 °, γ = 89.30 °
La ×2 at 0.7193 0.2418 0.8799; neighbours 12 O at 2.38–3.34 Å
La ×2 at 0.7312 0.2351 0.3746; neighbours 12 O at 2.42–3.26 Å
La ×2 at 0.2648 0.2705 0.6257; neighbours 12 O at 2.44–3.28 Å
La ×2 at 0.7585 0.7650 0.1216; neighbours 12 O at 2.40–3.28 Å
La ×2 at 0.7651 0.7707 0.6268; neighbours 12 O at 2.40–3.31 Å
La ×2 at 0.2812 0.2908 0.1179; neighbours 11 O at 2.42–3.36 Å
La ×2 at 0.2273 0.7367 0.3734; neighbours 12 O at 2.40–3.29 Å
La ×2 at 0.2354 0.7264 0.8792; neighbours 12 O at 2.40–3.26 Å
Mn ×1 at 0.5000 0.0000 0.0000; neighbours 6 O at 1.85–2.07 Å
Mn ×1 at 0.5000 0.0000 0.5000; neighbours 6 O at 1.89–2.08 Å
Mn ×2 at 0.4998 0.9978 0.7506; neighbours 6 O at 1.89–2.09 Å
Mn ×1 at 0.0000 0.0000 0.0000; neighbours 6 O at 1.91–2.13 Å
Mn ×2 at 0.0008 0.0007 0.2461; neighbours 6 O at 1.93–2.13 Å
Mn ×2 at 0.4971 0.4978 0.7485; neighbours 6 O at 1.82–1.97 Å
Mn ×1 at 0.0000 0.0000 0.5000; neighbours 6 O at 1.90–2.09 Å
Mn ×1 at 0.5000 0.5000 0.5000; neighbours 6 O at 1.90–2.13 Å
Mn ×2 at 0.9980 0.5009 0.7511; neighbours 6 O at 1.90–2.08 Å
Mn ×1 at 0.0000 0.5000 0.5000; neighbours 6 O at 1.92–2.09 Å
Mn ×1 at 0.0000 0.5000 0.0000; neighbours 6 O at 1.86–1.94 Å
O ×2 at 0.4708 0.2626 0.2699; neighbours 2 Mn at 1.93–2.09 Å, 4 La at 2.44–3.24 Å
O ×2 at 0.4652 0.2572 0.7644; neighbours 2 Mn at 1.93–2.07 Å, 4 La at 2.48–3.20 Å
O ×2 at 0.4676 0.2309 0.9840; neighbours 1 Mn at 1.85 Å, 4 La at 2.40–3.16 Å
O ×2 at 0.4652 0.2356 0.4817; neighbours 2 Mn at 1.89–2.13 Å, 4 La at 2.46–3.29 Å
O ×2 at 0.4626 0.0307 0.1291; neighbours 2 Mn at 1.89–2.02 Å, 4 La at 2.48–3.10 Å
O ×2 at 0.4607 0.0259 0.6280; neighbours 2 Mn at 1.92–2.00 Å, 4 La at 2.45–3.10 Å
O ×2 at 0.2587 0.5308 0.7279; neighbours 2 Mn at 1.90–2.08 Å, 4 La at 2.42–3.28 Å
O ×2 at 0.2620 0.5339 0.5200; neighbours 2 Mn at 1.90–2.09 Å, 4 La at 2.45–3.31 Å
O ×2 at 0.7600 0.0378 0.0179; neighbours 2 Mn at 1.91–2.07 Å, 4 La at 2.45–3.36 Å
O ×2 at 0.7539 0.0316 0.2304; neighbours 2 Mn at 1.95–2.02 Å, 4 La at 2.54–3.25 Å
O ×2 at 0.2317 0.5407 0.0169; neighbours 1 Mn at 1.86 Å, 4 La at 2.38–3.23 Å
O ×2 at 0.2624 0.5362 0.2327; neighbours 2 Mn at 1.92–2.07 Å, 4 La at 2.46–3.24 Å
O ×2 at 0.7610 0.0339 0.5178; neighbours 2 Mn at 1.90–2.08 Å, 4 La at 2.47–3.28 Å
O ×2 at 0.7525 0.0285 0.7315; neighbours 2 Mn at 1.97–2.01 Å, 3 La at 2.46–2.85 Å
O ×2 at 0.9718 0.0378 0.3716; neighbours 2 Mn at 1.97–2.01 Å, 4 La at 2.43–3.08 Å
O ×2 at 0.4664 0.5257 0.8647; neighbours 1 Mn at 1.82 Å, 4 La at 2.40–2.98 Å
O ×2 at 0.4676 0.5432 0.3763; neighbours 2 Mn at 1.95–1.97 Å, 4 La at 2.40–3.17 Å
O ×2 at 0.9721 0.0509 0.8756; neighbours 2 Mn at 1.93–1.96 Å, 4 La at 2.47–3.36 Å
O ×2 at 0.9578 0.7371 0.9803; neighbours 2 Mn at 1.92–2.13 Å, 4 La at 2.42–3.33 Å
O ×2 at 0.9652 0.7361 0.7708; neighbours 2 Mn at 1.90–2.11 Å, 4 La at 2.58–3.26 Å
O ×2 at 0.9700 0.7361 0.2693; neighbours 2 Mn at 1.91–2.13 Å, 4 La at 2.44–3.34 Å
O ×2 at 0.9676 0.7398 0.4819; neighbours 2 Mn at 1.92–2.09 Å, 4 La at 2.46–3.24 Å
O ×2 at 0.9564 0.5300 0.1229; neighbours 2 Mn at 1.94–1.99 Å, 4 La at 2.40–3.14 Å
O ×2 at 0.9586 0.5314 0.6240; neighbours 2 Mn at 1.95–1.99 Å, 4 La at 2.40–3.14 Å
Volume 947.0 Å³ per formula unit, formation energy -22793 kJ/mol